Crystal structure (computed, from a machine-learned potential, ±0.05 eV per atom)

BaLaB12
Space group P4/mmm (No. 123), 14 atoms in the conventional cell
Cell: a = 4.187 Å, c = 8.388 Å
Ba ×1 at 0.0000 0.0000 0.0000
La ×1 at 0.0000 0.0000 0.5000
B ×8 at 0.2019 0.5000 0.2536
B ×2 at 0.5000 0.5000 0.4009
B ×2 at 0.5000 0.5000 0.8967
Volume 147.1 Å³ per formula unit, formation energy -7.48 eV per formula unit
Same arrangement of atoms: CeThB12, LaEuB12, LaSmB12, LaCeB12